Crystal structure (calculated, machine-learned potential, ±0.7 kcal/mol per atom)

### BaO
Space group P1 (No. 1), 100 atoms in the conventional cell
Cell: a = 12.696 Å, b = 13.352 Å, c = 13.516 Å, α = 84.56 °, β = 81.99 °, γ = 84.77 °
Ba: neighbours 4 to 7 O at 2.40–3.63 Å
O: neighbours 4 to 6 Ba at 2.40–3.63 Å
Volume 45.0 Å³ per formula unit, formation energy -124 kcal/mol